## Relaxed crystal structures (computed, ±0.05 eV per atom)

### Li9Ti5Si2O16
Space group P-1 (No. 2), 32 atoms in the conventional cell
Cell: a = 4.996 Å, b = 5.086 Å, c = 11.055 Å, α = 80.82 °, β = 86.19 °, γ = 80.57 °
Li ×2 at 0.7511 0.9139 0.5598; neighbours 6 O at 1.97–2.37 Å
Li ×2 at 0.2379 0.8126 0.6747; neighbours 6 O at 2.04–2.34 Å
Li ×2 at 0.7460 0.6733 0.8085; neighbours 6 O at 2.00–2.39 Å
Li ×2 at 0.2508 0.5621 0.9388; neighbours 6 O at 2.05–2.31 Å
Li ×1 at 0.5000 0.5000 0.5000; neighbours 6 O at 2.01–2.08 Å
Ti ×2 at 0.4970 0.2492 0.7396; neighbours 6 O at 1.92–2.09 Å, 1 Ti at 2.85 Å
Ti ×2 at 0.0209 0.1146 0.8762; neighbours 6 O at 1.99–2.13 Å, 3 Ti at 2.77–2.85 Å
Ti ×1 at 0.5000 0.0000 0.0000; neighbours 6 O at 1.98–2.07 Å, 2 Ti at 2.77 Å
Si ×2 at 0.9930 0.3812 0.6169; neighbours 6 O at 1.78–1.84 Å
O ×2 at 0.6673 0.5588 0.6517; neighbours 1 Si at 1.78 Å, 4 Li at 2.00–2.34 Å, 1 Ti at 2.00 Å
O ×2 at 0.3290 0.1807 0.5985; neighbours 1 Si at 1.83 Å, 1 Ti at 1.92 Å, 4 Li at 1.97–2.37 Å
O ×2 at 0.3799 0.9009 0.8406; neighbours 3 Ti at 1.99–2.09 Å, 3 Li at 2.04–2.15 Å
O ×2 at 0.8834 0.0793 0.7017; neighbours 1 Si at 1.81 Å, 2 Ti at 2.03–2.13 Å, 3 Li at 2.08–2.39 Å
O ×2 at 0.1123 0.4544 0.7599; neighbours 1 Si at 1.84 Å, 2 Ti at 2.05–2.08 Å, 3 Li at 2.07–2.31 Å
O ×2 at 0.8754 0.7808 0.9652; neighbours 3 Ti at 2.03–2.07 Å, 3 Li at 2.05–2.07 Å
O ×2 at 0.6245 0.3204 0.9007; neighbours 3 Ti at 1.98–2.11 Å, 3 Li at 2.08–2.12 Å
O ×2 at 0.1021 0.6753 0.5283; neighbours 2 Si at 1.78 Å, 4 Li at 2.01–2.37 Å
Volume 273.3 Å³ per formula unit, formation energy -89.46 eV per formula unit

---

### MnPtF6
Space group R-3 (No. 148), 24 atoms in the conventional cell
Cell: a = 5.047 Å, c = 14.092 Å
Mn ×3 at 0.0000 0.0000 0.0000; neighbours 6 F at 2.10 Å
Pt ×3 at 0.3333 0.6667 0.1667; neighbours 6 F at 1.93 Å
F ×18 at 0.6384 0.9821 0.2466; neighbours 1 Pt at 1.93 Å, 1 Mn at 2.10 Å
Volume 103.6 Å³ per formula unit, formation energy -16.08 eV per formula unit
Same arrangement of atoms: HgSnF6, PdZrF6, MgCrF6, MgSnF6

---

### NaLa2Al2PS5O24
Space group P1 (No. 1), 105 atoms in the conventional cell
Cell: a = 8.060 Å, b = 8.093 Å, c = 23.946 Å, α = 89.30 °, β = 89.32 °, γ = 60.33 °
Na: neighbours 5 to 8 O at 2.25–3.01 Å
La: neighbours 7 to 9 O at 2.27–2.87 Å
Al: neighbours 6 O at 1.77–1.97 Å
P: neighbours 4 O at 1.51–1.57 Å
S: neighbours 4 O at 1.45–1.51 Å
O: neighbours 0 to 1 S at 1.45–1.51 Å, 0 to 1 Al at 1.77–1.97 Å, 0 to 1 Na at 2.25–3.01 Å, 0 to 1 P at 1.51–1.57 Å, 0 to 2 La at 2.27–2.87 Å
Volume 452.4 Å³ per formula unit, formation energy -83.72 eV per formula unit

---

### AgCNO
Space group P2_1/m (No. 11), 8 atoms in the conventional cell
Cell: a = 3.373 Å, b = 6.333 Å, c = 5.462 Å, β = 92.30 °
Ag ×2 at 0.0000 0.5000 0.5000; neighbours 2 N at 2.12 Å
C ×2 at 0.6691 0.2500 0.9207; neighbours 1 O at 1.19 Å, 1 N at 1.20 Å
N ×2 at 0.2075 0.7500 0.2822; neighbours 1 C at 1.20 Å, 2 Ag at 2.12 Å
O ×2 at 0.4595 0.7500 0.8801; neighbours 1 C at 1.19 Å
Volume 58.3 Å³ per formula unit, formation energy -1.05 eV per formula unit

---

### NaV6S8
Space group P-3 (No. 147), 15 atoms in the conventional cell
Cell: a = 9.061 Å, c = 3.280 Å
Na ×1 at 0.0000 0.0000 0.5000; neighbours 6 S at 3.01 Å
V ×6 at 0.1159 0.4893 0.7490; neighbours 6 S at 2.34–2.53 Å, 2 V at 2.74 Å
S ×2 at 0.6667 0.3333 0.7506; neighbours 6 V at 2.45 Å
S ×6 at 0.2909 0.3420 0.7518; neighbours 4 V at 2.34–2.53 Å, 1 Na at 3.01 Å
Volume 233.2 Å³ per formula unit, formation energy -17.83 eV per formula unit
Same arrangement of atoms: BiNb6Se8, NaNb6S8, SnNb6Se8, NaNb6Se8

---

### Al2BiSe4
Space group P4/nnc (No. 126), 28 atoms in the conventional cell, origin choice 2
Cell: a = 7.730 Å, c = 12.377 Å
Al ×4 at 0.7500 0.2500 0.5000; neighbours 4 Se at 2.40 Å
Al ×4 at 0.7500 0.2500 0.7500; neighbours 4 Se at 2.39 Å
Bi ×4 at 0.7500 0.7500 0.6232; neighbours 4 Se at 2.96 Å
Se ×16 at 0.0905 0.9245 0.6253; neighbours 2 Al at 2.39 Å, 1 Bi at 2.96 Å
Volume 184.9 Å³ per formula unit, formation energy -6.00 eV per formula unit
Same arrangement of atoms: Ga2BiS4, Al2BiS4, Ga2BiSe4

---

### K5Sb4
Space group P-1 (No. 2), 9 atoms in the conventional cell
Cell: a = 6.470 Å, b = 6.740 Å, c = 8.082 Å, α = 91.57 °, β = 90.47 °, γ = 96.24 °
K ×2 at 0.2540 0.8016 0.9732; neighbours 6 Sb at 3.47–4.03 Å, 8 K at 3.78–4.97 Å
K ×2 at 0.2058 0.4722 0.3445; neighbours 6 Sb at 3.46–4.19 Å, 7 K at 3.72–4.85 Å
K ×1 at 0.5000 0.0000 0.5000; neighbours 6 Sb at 3.40–3.65 Å, 8 K at 4.01–4.64 Å
Sb ×2 at 0.0164 0.9710 0.3271; neighbours 2 Sb at 2.79–2.82 Å, 7 K at 3.40–4.19 Å
Sb ×2 at 0.2869 0.3283 0.7882; neighbours 1 Sb at 2.79 Å, 8 K at 3.51–4.03 Å
Volume 350.2 Å³ per formula unit, formation energy -3.99 eV per formula unit

---

### Mg2Fe5Si8O24
Space group C2 (No. 5), 78 atoms in the conventional cell
Cell: a = 9.394 Å, b = 18.003 Å, c = 5.297 Å, β = 102.16 °
Mg ×2 at 0.0000 0.9992 0.5000; neighbours 6 O at 2.04–2.09 Å
Mg ×2 at 0.0000 0.8236 0.5000; neighbours 6 O at 2.03–2.13 Å
Fe ×2 at 0.0000 0.7426 0.0000; neighbours 4 O at 2.00–2.14 Å
Fe ×2 at 0.5000 0.7567 0.0000; neighbours 4 O at 1.99–2.12 Å
Fe ×2 at 0.5000 0.6766 0.5000; neighbours 6 O at 2.05–2.15 Å
Fe ×2 at 0.0000 0.9227 0.0000; neighbours 6 O at 1.91–2.18 Å
Fe ×2 at 0.5000 0.5767 0.0000; neighbours 6 O at 1.91–2.16 Å
Si ×4 at 0.2929 0.9163 0.7756; neighbours 4 O at 1.60–1.62 Å
Si ×4 at 0.7936 0.5838 0.7719; neighbours 4 O at 1.60–1.62 Å
Si ×4 at 0.2985 0.8329 0.2789; neighbours 4 O at 1.61–1.63 Å
Si ×4 at 0.7998 0.6680 0.2746; neighbours 4 O at 1.61–1.64 Å
O ×4 at 0.3511 0.9999 0.7708; neighbours 2 Si at 1.60 Å
O ×4 at 0.3778 0.7542 0.2644; neighbours 1 Si at 1.61 Å, 2 Fe at 1.99–2.05 Å
O ×4 at 0.8788 0.7470 0.2675; neighbours 1 Si at 1.61 Å, 1 Fe at 2.00 Å, 1 Mg at 2.03 Å
O ×4 at 0.3556 0.8810 0.0581; neighbours 2 Si at 1.62–1.63 Å
O ×4 at 0.8576 0.6214 0.0506; neighbours 2 Si at 1.62–1.64 Å
O ×4 at 0.1078 0.9996 0.2044; neighbours 2 Fe at 1.91 Å, 1 Mg at 2.04 Å
O ×4 at 0.1164 0.9129 0.7124; neighbours 1 Si at 1.62 Å, 1 Fe at 2.06 Å, 2 Mg at 2.09–2.13 Å
O ×4 at 0.6168 0.5856 0.7127; neighbours 1 Si at 1.62 Å, 2 Fe at 2.06–2.15 Å, 1 Mg at 2.09 Å
O ×4 at 0.3536 0.8669 0.5664; neighbours 2 Si at 1.62 Å
O ×4 at 0.8530 0.6320 0.5591; neighbours 2 Si at 1.61 Å
O ×4 at 0.1211 0.8315 0.2138; neighbours 1 Si at 1.63 Å, 1 Mg at 2.08 Å, 2 Fe at 2.14–2.18 Å
O ×4 at 0.6224 0.6680 0.2039; neighbours 1 Si at 1.63 Å, 3 Fe at 2.12–2.16 Å
Volume 437.9 Å³ per formula unit, formation energy -106.24 eV per formula unit